# Crystal structure (calculated, machine-learned potential, ±0.03 eV/atom)

### Na4CoMo3O12
Space group C2 (No. 5), 80 atoms in the conventional cell
Cell: a = 12.440 Å, b = 13.522 Å, c = 7.122 Å, β = 111.78 °
Na ×2; neighbours 6 O at 2.35–3.03 Å
Na ×2; neighbours 6 O at 2.45–2.74 Å
Na ×4; neighbours 6 O at 2.44–2.70 Å
Na ×2; neighbours 6 O at 2.38–2.41 Å
Na ×2; neighbours 6 O at 2.31–2.49 Å
Na ×4; neighbours 6 O at 2.21–2.45 Å
Co ×4; neighbours 6 O at 2.04–2.16 Å
Mo ×2; neighbours 4 O at 1.74–1.81 Å
Mo ×2; neighbours 4 O at 1.75–1.79 Å
Mo ×4; neighbours 4 O at 1.76–1.78 Å
Mo ×4; neighbours 4 O at 1.75–1.80 Å
O ×4; neighbours 1 Mo at 1.81 Å, 1 Co at 2.04 Å, 1 Na at 2.38 Å
O ×4; neighbours 1 Mo at 1.75 Å, 2 Na at 2.24–2.31 Å
O ×4; neighbours 1 Mo at 1.78 Å, 1 Co at 2.11 Å, 2 Na at 2.41–3.03 Å
O ×4; neighbours 1 Mo at 1.75 Å, 3 Na at 2.25–2.54 Å
O ×4; neighbours 1 Mo at 1.77 Å, 3 Na at 2.31–2.45 Å
O ×4; neighbours 1 Mo at 1.80 Å, 1 Co at 2.16 Å, 2 Na at 2.45–2.74 Å
O ×4; neighbours 1 Mo at 1.77 Å, 1 Co at 2.14 Å, 1 Na at 2.45 Å
O ×4; neighbours 1 Mo at 1.78 Å, 1 Co at 2.16 Å, 1 Na at 2.27 Å
O ×4; neighbours 1 Mo at 1.76 Å, 3 Na at 2.47–2.70 Å
O ×4; neighbours 1 Mo at 1.75 Å, 3 Na at 2.39–2.55 Å
O ×4; neighbours 1 Mo at 1.74 Å, 2 Na at 2.21–2.44 Å
O ×4; neighbours 1 Mo at 1.79 Å, 1 Co at 2.04 Å, 1 Na at 2.59 Å
Volume 278.1 Å³ per formula unit, formation energy -2.055 eV/atom

# Crystal structures (±0.05 eV/atom)

Rb2Co2Mo3O12
Space group P2_13 (No. 198), 76 atoms in the conventional cell
Cell: a = 10.724 Å
Rb ×4 at 0.0473 0.0473 0.0473; neighbours 12 O at 3.03–3.72 Å
Rb ×4 at 0.8196 0.8196 0.8196; neighbours 12 O at 3.07–3.74 Å
Co ×4 at 0.3384 0.3384 0.3384; neighbours 6 O at 2.04–2.06 Å
Co ×4 at 0.6131 0.6131 0.6131; neighbours 6 O at 2.07 Å
Mo ×12 at 0.0287 0.1993 0.3798; neighbours 4 O at 1.75–1.77 Å
O ×12 at 0.0141 0.0432 0.3276; neighbours 1 Mo at 1.77 Å, 1 Co at 2.08 Å, 1 Rb at 3.03 Å
O ×12 at 0.2736 0.4740 0.4577; neighbours 1 Mo at 1.77 Å, 1 Co at 2.06 Å, 3 Rb at 3.07–3.74 Å
O ×12 at 0.0507 0.7943 0.2291; neighbours 1 Mo at 1.77 Å, 1 Co at 2.07 Å, 3 Rb at 3.18–3.72 Å
O ×12 at 0.1857 0.2408 0.3964; neighbours 1 Mo at 1.75 Å, 1 Co at 2.04 Å, 1 Rb at 3.16 Å
Volume 308.3 Å³ per formula unit, formation energy -1.949 eV/atom

Sr2CoMoO6
Space group I4/m (No. 87), 20 atoms in the conventional cell
Cell: a = 5.524 Å, c = 7.974 Å
Sr ×4 at 0.5000 0.0000 0.2500; neighbours 12 O at 2.59–3.02 Å
Co ×2 at 0.5000 0.5000 0.5000; neighbours 6 O at 2.05–2.07 Å
Mo ×2 at 0.0000 0.0000 0.5000; neighbours 6 O at 1.91 Å
O ×4 at 0.0000 0.0000 0.2602; neighbours 1 Mo at 1.91 Å, 1 Co at 2.07 Å, 4 Sr at 2.76 Å
O ×8 at 0.2199 0.2987 0.0000; neighbours 1 Mo at 1.91 Å, 1 Co at 2.05 Å, 4 Sr at 2.59–3.02 Å
Volume 121.6 Å³ per formula unit, formation energy -2.532 eV/atom

Sr2CoMoO6
Space group Fm-3m (No. 225), 40 atoms in the conventional cell
Cell: a = 7.872 Å
Sr ×8 at 0.2500 0.7500 0.7500; neighbours 12 O at 2.78 Å
Co ×4 at 0.0000 0.0000 0.0000; neighbours 6 O at 2.03 Å
Mo ×4 at 0.0000 0.5000 0.0000; neighbours 6 O at 1.90 Å
O ×24 at 0.0000 0.5000 0.7585; neighbours 1 Mo at 1.90 Å, 1 Co at 2.03 Å, 4 Sr at 2.78 Å
Volume 122.0 Å³ per formula unit, formation energy -2.524 eV/atom

MoCoP2
Space group P6_3/mmc (No. 194), 8 atoms in the conventional cell
Cell: a = 3.276 Å, c = 11.257 Å
Co ×2 at 0.0000 0.0000 0.7500; neighbours 6 P at 2.26 Å, 2 Mo at 2.81 Å, 6 Co at 3.28 Å
Mo ×2 at 0.0000 0.0000 0.5000; neighbours 6 P at 2.47 Å, 2 Co at 2.81 Å, 6 Mo at 3.28 Å
P ×4 at 0.6667 0.3333 0.6404; neighbours 3 Co at 2.26 Å, 3 Mo at 2.47 Å, 1 P at 2.47 Å
Volume 52.3 Å³ per formula unit, formation energy -0.486 eV/atom

MoCoP
Space group Pnma (No. 62), 12 atoms in the conventional cell
Cell: a = 5.786 Å, b = 3.716 Å, c = 6.719 Å
Co ×4 at 0.1400 0.2500 0.9338; neighbours 4 P at 2.20–2.31 Å, 2 Co at 2.62 Å, 6 Mo at 2.73–2.77 Å
Mo ×4 at 0.9678 0.7500 0.6700; neighbours 5 P at 2.37–2.61 Å, 6 Co at 2.73–2.77 Å, 6 Mo at 2.97–3.72 Å
P ×4 at 0.2351 0.7500 0.1202; neighbours 4 Co at 2.20–2.31 Å, 5 Mo at 2.37–2.61 Å
Volume 36.1 Å³ per formula unit, formation energy -0.625 eV/atom

PrMo2Co10
Space group Immm (No. 71), 26 atoms in the conventional cell
Cell: a = 4.682 Å, b = 8.465 Å, c = 8.493 Å
Pr ×2 at 0.0000 0.5000 0.5000; neighbours 18 Co at 2.97–3.22 Å, 2 Mo at 3.05 Å, 2 Pr at 4.68 Å
Co ×4 at 0.0000 0.0000 0.7843; neighbours 8 Co at 2.44–2.64 Å, 2 Mo at 2.69 Å, 2 Pr at 2.97 Å
Co ×4 at 0.5000 0.2746 0.5000; neighbours 8 Co at 2.43–2.64 Å, 2 Mo at 2.60 Å, 2 Pr at 3.02 Å
Co ×8 at 0.2500 0.2500 0.7500; neighbours 8 Co at 2.34–2.59 Å, 2 Mo at 2.60 Å, 2 Pr at 3.22 Å
Co ×4 at 0.5000 0.0000 0.3602; neighbours 9 Co at 2.37–2.64 Å, 4 Mo at 2.88 Å, 1 Pr at 3.06 Å
Mo ×4 at 0.0000 0.8603 0.5000; neighbours 1 Mo at 2.36 Å, 12 Co at 2.60–2.88 Å, 1 Pr at 3.05 Å
Volume 168.3 Å³ per formula unit, formation energy -0.002 eV/atom

CoMo2Re2S8
Space group Imm2 (No. 44), 26 atoms in the conventional cell
Cell: a = 6.756 Å, b = 6.813 Å, c = 9.602 Å
Co ×2 at 0.0000 0.0000 0.0007; neighbours 4 S at 2.25–2.28 Å
Re ×4 at 0.7930 0.0000 0.3957; neighbours 6 S at 2.33–2.52 Å, 1 Re at 2.80 Å, 2 Mo at 2.80 Å
Mo ×4 at 0.0000 0.2056 0.6021; neighbours 6 S at 2.33–2.58 Å, 2 Re at 2.80 Å, 1 Mo at 2.80 Å
S ×4 at 0.0000 0.7311 0.3633; neighbours 2 Re at 2.33 Å, 1 Mo at 2.33 Å
S ×4 at 0.2722 0.0000 0.6338; neighbours 1 Re at 2.33 Å, 2 Mo at 2.33 Å
S ×4 at 0.5000 0.2249 0.3663; neighbours 1 Co at 2.28 Å, 2 Re at 2.52 Å, 1 Mo at 2.58 Å
S ×4 at 0.2690 0.0000 0.1384; neighbours 1 Co at 2.25 Å, 1 Re at 2.51 Å, 2 Mo at 2.56 Å
Volume 221.0 Å³ per formula unit, formation energy -0.728 eV/atom

CoMo2S4
Space group C2/m (No. 12), 14 atoms in the conventional cell
Cell: a = 12.662 Å, b = 3.227 Å, c = 5.842 Å, β = 114.66 °
Co ×2 at 0.0000 0.0000 0.0000; neighbours 6 S at 2.34–2.41 Å
Mo ×4 at 0.7418 0.0000 0.6859; neighbours 6 S at 2.37–2.56 Å, 2 Mo at 2.78 Å
S ×4 at 0.6022 0.5000 0.4389; neighbours 1 Co at 2.34 Å, 3 Mo at 2.37 Å
S ×4 at 0.8632 0.5000 0.0227; neighbours 2 Co at 2.41 Å, 3 Mo at 2.51–2.56 Å
Volume 108.5 Å³ per formula unit, formation energy -0.735 eV/atom